# Crystal structures of Mg6MnCu (calculated, machine-learned potential, ±5 kJ/mol)

a) Amm2, 157.6 Å³ per formula unit, relative energy 1.1 kJ/mol
   Mg: 8 Mg at 3.01–3.09 Å, 2 Cu at 3.05–3.08 Å, 2 Mn at 3.05–3.07 Å
   Mg: 8 Mg at 2.95–3.17 Å, 2 Cu at 2.97 Å, 2 Mn at 3.00 Å
   Mg: 2 Mn at 2.96 Å, 10 Mg at 3.00–3.13 Å
   Mg: 10 Mg at 2.95–3.17 Å, 2 Cu at 2.96 Å
   Mn: 10 Mg at 2.96–3.07 Å, 2 Cu at 3.07 Å
   Cu: 10 Mg at 2.96–3.08 Å, 2 Mn at 3.07 Å
b) Amm2, 157.9 Å³ per formula unit, relative energy 0.0 kJ/mol
   Mg: 8 Mg at 2.93–3.21 Å, 2 Mn at 2.94–3.17 Å, 2 Cu at 2.99 Å
   Mg: 10 Mg at 3.01–3.06 Å, 2 Mn at 3.07 Å
   Mg: 2 Cu at 2.89–3.22 Å, 2 Mn at 2.98 Å, 8 Mg at 2.99–3.15 Å
   Mg: 10 Mg at 3.02–3.08 Å, 2 Cu at 3.07 Å
   Mn: 2 Cu at 2.92 Å, 10 Mg at 2.94–3.17 Å
   Cu: 10 Mg at 2.89–3.22 Å, 2 Mn at 2.92 Å